# Crystal structure (computed, machine-learned potential, ±0.05 eV per atom)

BH
Space group P-1 (No. 2), 48 atoms in the conventional cell
Cell: a = 6.567 Å, b = 7.009 Å, c = 10.442 Å, α = 89.95 °, β = 78.71 °, γ = 62.97 °
B ×2 at 0.2847 0.5230 0.5559
B ×2 at 0.1715 0.6963 0.8784
B ×2 at 0.2183 0.8133 0.6138
B ×2 at 0.0238 0.8767 0.7685
B ×2 at 0.4212 0.3517 0.6724
B ×2 at 0.2263 0.4319 0.8243
B ×2 at 0.3314 0.7823 0.7583
B ×2 at 0.9753 0.7267 0.6484
B ×2 at 0.4578 0.5071 0.7907
B ×2 at 0.1168 0.4462 0.6782
B ×2 at 0.4736 0.5721 0.6271
B ×2 at 0.9645 0.6574 0.8117
H ×2 at 0.1146 0.9408 0.2002
H ×2 at 0.7761 0.0596 0.4587
H ×2 at 0.5584 0.1729 0.6325
H ×2 at 0.2291 0.3002 0.8955
H ×2 at 0.4084 0.9013 0.7745
H ×2 at 0.8121 0.7988 0.5984
H ×2 at 0.6259 0.4318 0.8360
H ×2 at 0.0429 0.3295 0.6502
H ×2 at 0.6832 0.5510 0.5646
H ×2 at 0.7762 0.6910 0.8697
H ×2 at 0.8836 0.2607 0.4661
H ×2 at 0.8680 0.2440 0.0094
Volume 17.4 Å³ per formula unit, formation energy -0.11 eV per formula unit

---

# Crystal structures (±0.05 eV/atom)

Sm2Ru3Ga9
Space group Cmcm (No. 63), 56 atoms in the conventional cell
Cell: a = 12.798 Å, b = 7.531 Å, c = 9.696 Å
Sm ×8 at 0.1621 0.8361 0.7500; neighbours 11 Ga at 3.02–3.15 Å, 6 Ru at 3.42–3.51 Å, 3 Sm at 4.15–4.39 Å
Ga ×4 at 0.0000 0.1320 0.7500; neighbours 2 Ru at 2.62 Å, 6 Ga at 2.72 Å, 2 Sm at 3.05 Å
Ga ×16 at 0.8362 0.1737 0.5750; neighbours 3 Ru at 2.54–2.58 Å, 5 Ga at 2.72–2.99 Å, 3 Sm at 3.06–3.15 Å
Ga ×8 at 0.0000 0.3388 0.0587; neighbours 3 Ru at 2.61 Å, 5 Ga at 2.68–2.81 Å, 2 Sm at 3.08 Å
Ga ×8 at 0.8938 0.4459 0.7500; neighbours 2 Ru at 2.61 Å, 6 Ga at 2.72–2.81 Å, 2 Sm at 3.02–3.08 Å
Ru ×8 at 0.1755 0.5000 0.5000; neighbours 8 Ga at 2.54–2.62 Å, 4 Sm at 3.42–3.51 Å
Ru ×4 at 0.5000 0.5000 0.5000; neighbours 8 Ga at 2.58–2.62 Å, 4 Sm at 3.42 Å
Volume 233.6 Å³ per formula unit, formation energy -0.623 eV/atom

Na3AuS4O8
Space group P2_1/c (No. 14), 64 atoms in the conventional cell
Cell: a = 5.482 Å, b = 10.220 Å, c = 18.130 Å, β = 102.02 °
Na ×4 at 0.9253 0.7073 0.2023; neighbours 6 O at 2.30–2.68 Å
Na ×4 at 0.8584 0.3932 0.1262; neighbours 6 O at 2.26–2.54 Å
Na ×4 at 0.6629 0.1135 0.4006; neighbours 6 O at 2.22–2.59 Å
Au ×4 at 0.6806 0.9772 0.0750; neighbours 1 Au at 3.05 Å
S ×4 at 0.5577 0.1195 0.1590; neighbours 1 O at 1.53 Å, 1 S at 2.18 Å
S ×4 at 0.9275 0.8399 0.0224; neighbours 1 O at 1.53 Å, 1 S at 2.15 Å
S ×4 at 0.7047 0.6652 0.0021; neighbours 3 O at 1.45 Å, 1 S at 2.15 Å
S ×4 at 0.5907 0.9789 0.2511; neighbours 3 O at 1.45–1.47 Å, 1 S at 2.18 Å
O ×4 at 0.7464 0.6057 0.0774; neighbours 1 S at 1.47 Å, 3 Na at 2.36–2.50 Å
O ×4 at 0.8159 0.5897 0.9495; neighbours 1 S at 1.46 Å, 2 Na at 2.34–2.47 Å
O ×4 at 0.4424 0.6947 0.9741; neighbours 1 S at 1.45 Å, 2 Na at 2.36–2.59 Å
O ×4 at 0.3808 0.0075 0.2866; neighbours 1 S at 1.46 Å, 3 Na at 2.54–2.68 Å
O ×4 at 0.5980 0.8459 0.2240; neighbours 1 S at 1.45 Å, 1 Na at 2.38 Å
O ×4 at 0.8264 0.0199 0.2999; neighbours 1 S at 1.47 Å, 3 Na at 2.34–2.39 Å
O ×4 at 0.7804 0.2097 0.1866; neighbours 1 S at 1.53 Å, 2 Na at 2.26–2.30 Å
O ×4 at 0.8791 0.2988 0.4076; neighbours 1 S at 1.53 Å, 2 Na at 2.22–2.62 Å
Volume 248.4 Å³ per formula unit, formation energy -1.379 eV/atom

PbAuO2
Space group P6_3/mmc (No. 194), 8 atoms in the conventional cell
Cell: a = 3.612 Å, c = 12.340 Å
Pb ×2 at 0.0000 0.0000 0.5000; neighbours 6 O at 2.35 Å
Au ×2 at 0.3333 0.6667 0.2500; neighbours 2 O at 2.00 Å
O ×4 at 0.3333 0.6667 0.0883; neighbours 1 Au at 2.00 Å, 3 Pb at 2.35 Å
Volume 69.7 Å³ per formula unit, formation energy -0.494 eV/atom

MnSbSe2Br
Space group Pnma (No. 62), 20 atoms in the conventional cell
Cell: a = 9.945 Å, b = 3.946 Å, c = 12.787 Å
Mn ×4 at 0.4926 0.2500 0.2649; neighbours 2 Br at 2.63 Å, 4 Se at 2.66–2.80 Å
Sb ×4 at 0.8123 0.7500 0.4623; neighbours 5 Se at 2.60–3.10 Å
Se ×4 at 0.5527 0.7500 0.1171; neighbours 3 Sb at 2.60–3.10 Å, 2 Mn at 2.80 Å
Se ×4 at 0.2506 0.2500 0.1753; neighbours 2 Mn at 2.66 Å, 2 Sb at 2.71 Å
Br ×4 at 0.4284 0.7500 0.3911; neighbours 2 Mn at 2.63 Å
Volume 125.5 Å³ per formula unit, formation energy -0.745 eV/atom